Relaxed crystal structure (computed, machine-learned potential, ±0.03 eV per atom)

### Ca2Os2O7
Space group Imma (No. 74), 44 atoms in the conventional cell
Cell: a = 7.177 Å, b = 10.082 Å, c = 7.377 Å
Ca ×4; neighbours 8 O at 2.21–2.78 Å
Ca ×4; neighbours 8 O at 2.38–2.70 Å
Os ×4; neighbours 6 O at 1.92–1.94 Å
Os ×4; neighbours 6 O at 1.95 Å
O ×16; neighbours 2 Os at 1.94 Å, 2 Ca at 2.47–2.70 Å
O ×4; neighbours 2 Os at 1.92 Å, 2 Ca at 2.78 Å
O ×8; neighbours 1 Os at 1.95 Å, 3 Ca at 2.21–2.38 Å
Volume 133.5 Å³ per formula unit, formation energy -21.32 eV per formula unit